Relaxed crystal structures (computed, ±3 kJ/mol per atom)

Cu6TaO8
Space group Fm-3m (No. 225), 60 atoms in the conventional cell
Cell: a = 9.133 Å
Ta ×4 at 0.0000 0.0000 0.0000; neighbours 8 O at 2.13 Å
Cu ×24 at 0.2500 0.2500 0.0000; neighbours 4 O at 1.93 Å
O ×32 at 0.3650 0.3650 0.1350; neighbours 3 Cu at 1.93 Å, 1 Ta at 2.13 Å
Volume 190.4 Å³ per formula unit, formation energy -1725 kJ/mol

---

Cu3Ti2Ta2O12
Space group C2 (No. 5), 38 atoms in the conventional cell
Cell: a = 10.443 Å, b = 7.467 Å, c = 7.408 Å, β = 134.79 °
Ta ×4 at 0.2444 0.2443 0.0001; neighbours 6 O at 1.94–2.01 Å
Ti ×4 at 0.2609 0.2684 0.5141; neighbours 6 O at 1.81–2.16 Å
Cu ×2 at 0.5000 0.0006 0.0000; neighbours 4 O at 1.95 Å
Cu ×2 at 0.0000 0.0007 0.5000; neighbours 4 O at 1.94 Å
Cu ×2 at 0.0000 0.4980 0.5000; neighbours 4 O at 1.96 Å
O ×4 at 0.1837 0.9961 0.4950; neighbours 2 Ti at 1.81–2.16 Å, 1 Cu at 1.94 Å
O ×4 at 0.3187 0.4971 0.1292; neighbours 1 Cu at 1.95 Å, 2 Ta at 1.97–2.01 Å
O ×4 at 0.1888 0.3142 0.6887; neighbours 1 Ti at 1.93 Å, 1 Cu at 1.96 Å, 1 Ta at 2.01 Å
O ×4 at 0.3108 0.1811 0.3118; neighbours 1 Ta at 1.94 Å, 1 Cu at 1.96 Å, 1 Ti at 2.01 Å
O ×4 at 0.4987 0.8112 0.8152; neighbours 1 Ta at 1.94 Å, 1 Cu at 1.96 Å, 1 Ti at 2.02 Å
O ×4 at 0.9996 0.6880 0.1827; neighbours 1 Ti at 1.94 Å, 1 Cu at 1.95 Å, 1 Ta at 2.01 Å
Volume 205.0 Å³ per formula unit, formation energy -4442 kJ/mol